# Crystal structure (calculated, machine-learned potential, ±1.2 kcal/mol per atom)

GaAs
Space group P1 (No. 1), 100 atoms in the conventional cell
Cell: a = 11.785 Å, b = 13.276 Å, c = 14.309 Å, α = 91.83 °, β = 96.99 °, γ = 93.98 °
Ga: neighbours 1 to 4 As at 2.36–3.01 Å, 0 to 5 Ga at 2.43–3.04 Å
As: neighbours 0 to 5 Ga at 2.36–3.01 Å, 0 to 3 As at 2.39–2.55 Å
Volume 44.3 Å³ per formula unit, formation energy -1 kcal/mol

# Crystal structures (±5 kJ/mol per atom)

### ZrMnAl
Space group Amm2 (No. 38), 24 atoms in the conventional cell
Cell: a = 8.505 Å, b = 5.182 Å, c = 8.957 Å
Zr ×4 at 0.3071 0.5000 0.8337; neighbours 5 Mn at 2.96–3.07 Å, 7 Al at 3.02–3.08 Å, 4 Zr at 3.17–3.28 Å
Zr ×4 at 0.1797 0.5000 0.1705; neighbours 5 Al at 2.95–3.09 Å, 7 Mn at 3.00–3.09 Å, 4 Zr at 3.06–3.20 Å
Mn ×2 at 0.5000 0.5000 0.3329; neighbours 6 Al at 2.53–2.64 Å, 6 Zr at 3.07–3.09 Å
Mn ×4 at 0.0000 0.2699 0.9124; neighbours 4 Mn at 2.38–2.80 Å, 2 Al at 2.59 Å, 6 Zr at 2.96–3.02 Å
Mn ×2 at 0.0000 0.5000 0.6665; neighbours 4 Mn at 2.50–2.67 Å, 2 Al at 2.56 Å, 6 Zr at 3.01 Å
Al ×4 at 0.2410 0.5000 0.4951; neighbours 4 Mn at 2.56–2.64 Å, 2 Al at 2.70 Å, 6 Zr at 2.95–3.08 Å
Al ×4 at 0.5000 0.7448 0.0881; neighbours 2 Mn at 2.53–2.64 Å, 4 Al at 2.54–2.70 Å, 6 Zr at 3.05–3.09 Å
Volume 49.3 Å³ per formula unit, formation energy -114 kJ/mol

### Na10Ga4Ti4Si7S5O48
Space group P1 (No. 1), 234 atoms in the conventional cell
Cell: a = 8.656 Å, b = 15.107 Å, c = 21.568 Å, α = 89.32 °, β = 89.59 °, γ = 89.82 °
Na: neighbours 6 to 8 O at 2.25–3.05 Å
Ti: neighbours 6 O at 1.76–2.24 Å
Ga: neighbours 5 to 6 O at 1.80–2.34 Å
Si: neighbours 4 O at 1.57–1.68 Å
S: neighbours 4 O at 1.43–1.51 Å
O: neighbours 0 to 1 S at 1.43–1.51 Å, 0 to 1 Ga at 1.80–2.34 Å, 0 to 4 Na at 2.25–3.05 Å, 0 to 1 Si at 1.57–1.68 Å, 0 to 1 Ti at 1.76–2.24 Å
Volume 940.0 Å³ per formula unit, formation energy -18570 kJ/mol

### Li4Ni5O10
Space group P-1 (No. 2), 38 atoms in the conventional cell
Cell: a = 6.453 Å, b = 7.392 Å, c = 7.548 Å, α = 84.77 °, β = 89.74 °, γ = 65.13 °
Li ×2 at 0.3005 0.7979 0.7988; neighbours 6 O at 2.00–2.19 Å
Li ×2 at 0.3920 0.4081 0.8987; neighbours 6 O at 1.98–2.23 Å
Li ×2 at 0.7568 0.4950 0.7508; neighbours 6 O at 1.94–2.14 Å
Li ×2 at 0.9011 0.4185 0.4107; neighbours 6 O at 2.01–2.26 Å
Ni ×2 at 0.8526 0.1034 0.8470; neighbours 6 O at 1.87–2.06 Å
Ni ×2 at 0.0484 0.3005 0.0483; neighbours 6 O at 1.84–1.92 Å
Ni ×1 at 0.5000 0.0000 0.0000; neighbours 6 O at 1.98–2.07 Å
Ni ×2 at 0.5431 0.3027 0.5495; neighbours 6 O at 1.87–1.91 Å
Ni ×1 at 0.0000 0.0000 0.5000; neighbours 6 O at 2.00–2.06 Å
Ni ×2 at 0.3529 0.1013 0.3502; neighbours 6 O at 1.85–2.07 Å
O ×2 at 0.8290 0.9497 0.0511; neighbours 4 Ni at 1.87–2.06 Å, 1 Li at 2.13 Å
O ×2 at 0.2443 0.6675 0.0270; neighbours 2 Ni at 1.89 Å, 4 Li at 1.97–2.23 Å
O ×2 at 0.6466 0.7565 0.8730; neighbours 3 Ni at 1.90–1.98 Å, 3 Li at 2.06–2.19 Å
O ×2 at 0.0691 0.4610 0.8509; neighbours 2 Ni at 1.84–1.86 Å, 3 Li at 1.98–2.13 Å
O ×2 at 0.1551 0.7543 0.3733; neighbours 3 Ni at 1.87–2.00 Å, 2 Li at 2.01–2.10 Å
O ×2 at 0.5402 0.1408 0.7604; neighbours 4 Ni at 1.90–2.07 Å, 1 Li at 2.16 Å
O ×2 at 0.5761 0.4548 0.3477; neighbours 2 Ni at 1.87 Å, 4 Li at 2.05–2.14 Å
O ×2 at 0.0317 0.1435 0.2607; neighbours 4 Ni at 1.91–2.07 Å, 2 Li at 2.04–2.26 Å
O ×2 at 0.3329 0.9377 0.5561; neighbours 4 Ni at 1.87–2.04 Å, 1 Li at 2.07 Å
O ×2 at 0.7448 0.6667 0.5365; neighbours 2 Ni at 1.85–1.89 Å, 3 Li at 1.94–2.13 Å
Volume 162.5 Å³ per formula unit, formation energy -2608 kJ/mol